Crystal structures (computed, from a machine-learned potential, ±1.2 kcal/mol per atom)

HfNb2VC4
Space group R3m (No. 160), 24 atoms in the conventional cell
Cell: a = 3.142 Å, c = 30.569 Å
Hf ×3 at 0.6667 0.3333 0.3362; neighbours 6 C at 2.26–2.28 Å, 3 V at 3.10 Å, 6 Hf at 3.14 Å, 3 Nb at 3.23 Å
Nb ×3 at 0.0000 0.0000 0.4972; neighbours 6 C at 2.21–2.23 Å, 3 V at 3.02 Å, 9 Nb at 3.14–3.16 Å
Nb ×3 at 0.6667 0.3333 0.5819; neighbours 6 C at 2.22 Å, 9 Nb at 3.14–3.16 Å, 3 Hf at 3.23 Å
V ×3 at 0.3333 0.6667 0.4183; neighbours 6 C at 2.14–2.16 Å, 3 Nb at 3.02 Å, 3 Hf at 3.10 Å, 6 V at 3.14 Å
C ×3 at 0.3333 0.6667 0.5398; neighbours 6 Nb at 2.22 Å
C ×3 at 0.0000 0.0000 0.6242; neighbours 3 Nb at 2.23 Å, 3 Hf at 2.28 Å
C ×3 at 0.0000 0.0000 0.3801; neighbours 3 V at 2.16 Å, 3 Hf at 2.26 Å
C ×3 at 0.6667 0.3333 0.4556; neighbours 3 V at 2.14 Å, 3 Nb at 2.21 Å
Volume 87.1 Å³ per formula unit, formation energy -129 kcal/mol

Hf4Ru12C3
Space group P4/mmm (No. 123), 19 atoms in the conventional cell
Cell: a = 4.046 Å, c = 15.823 Å
Hf ×2 at 0.5000 0.5000 0.8825; neighbours 12 Ru at 2.75–2.89 Å, 6 Hf at 3.72–4.05 Å
Hf ×2 at 0.5000 0.5000 0.3725; neighbours 12 Ru at 2.82–2.86 Å, 6 Hf at 4.04 Å
Ru ×2 at 0.0000 0.0000 0.8847; neighbours 1 C at 1.95 Å, 9 Ru at 2.72–3.65 Å, 4 Hf at 2.86 Å
Ru ×2 at 0.0000 0.0000 0.3722; neighbours 2 C at 2.02–2.11 Å, 8 Ru at 2.82–2.86 Å, 4 Hf at 2.86 Å
Ru ×2 at 0.0000 0.5000 0.0000; neighbours 8 Ru at 2.72–2.86 Å, 4 Hf at 2.75 Å
Ru ×4 at 0.0000 0.5000 0.2481; neighbours 2 C at 2.03 Å, 8 Ru at 2.82–2.92 Å, 4 Hf at 2.82–2.89 Å
Ru ×2 at 0.0000 0.5000 0.5000; neighbours 2 C at 2.02 Å, 4 Hf at 2.86 Å, 8 Ru at 2.86 Å
C ×2 at 0.0000 0.0000 0.2388; neighbours 6 Ru at 1.95–2.11 Å
C ×1 at 0.0000 0.0000 0.5000; neighbours 6 Ru at 2.02 Å
Volume 259.0 Å³ per formula unit, formation energy -152 kcal/mol

Hf2SnC
Space group P6_3/mmc (No. 194), 8 atoms in the conventional cell
Cell: a = 3.320 Å, c = 14.313 Å
Hf ×4 at 0.3333 0.6667 0.0856; neighbours 3 C at 2.28 Å, 3 Sn at 3.03 Å, 9 Hf at 3.11–3.32 Å
Sn ×2 at 0.3333 0.6667 0.7500; neighbours 6 Hf at 3.03 Å, 6 Sn at 3.32 Å
C ×2 at 0.0000 0.0000 0.0000; neighbours 6 Hf at 2.28 Å
Volume 68.3 Å³ per formula unit, formation energy -84 kcal/mol

HfTaC2
Space group R-3m (No. 166), 12 atoms in the conventional cell
Cell: a = 3.201 Å, c = 15.742 Å
Hf ×3 at 0.3333 0.6667 0.6667; neighbours 6 C at 2.30 Å, 6 Hf at 3.20 Å, 6 Ta at 3.21 Å
Ta ×3 at 0.6667 0.3333 0.8333; neighbours 6 C at 2.24 Å, 6 Ta at 3.20 Å, 6 Hf at 3.21 Å
C ×6 at 0.0000 0.0000 0.7532; neighbours 3 Ta at 2.24 Å, 3 Hf at 2.30 Å
Volume 46.6 Å³ per formula unit, formation energy -89 kcal/mol